Reaction energies between solids at 0 K (calculated, from a machine-learned potential)

3 BeI2 + 2 AlBr3 → 3 BeBr2 + 2 AlI3
Formation energies (kcal/mol): BeI2 -50.20; AlBr3 -118.86; BeBr2 -84.67; AlI3 -72.39.
ΔE = 3×(-84.67) + 2×(-72.39) − 3×(-50.20) − 2×(-118.86) ≈ -10 ± 3 kcal/mol

3 CaBr2 + 2 ScI3 → 3 CaI2 + 2 ScBr3
Formation energies (kcal/mol): CaBr2 -160.6; ScI3 -119.8; CaI2 -128.4; ScBr3 -169.9.
ΔE = 3×(-128.4) + 2×(-169.9) − 3×(-160.6) − 2×(-119.8) ≈ -4 ± 3 kcal/mol

Ag2Te + BaO → Ag2O + BaTe
Formation energies (kcal/mol): Ag2Te -8; BaO -132; Ag2O -8; BaTe -97.
ΔE = 1×(-8) + 1×(-97) − 1×(-8) − 1×(-132) = 35 ± 3 kcal/mol

BeI2 + CaSe = BeSe + CaI2   -84 ± 14 kJ/mol
3 SrO + 2 AlI3 = 3 SrI2 + Al2O3   -1003 ± 20 kJ/mol
2 Ga2S3 + Zr3N4 = 4 GaN + 3 ZrS2   -67 ± 60 kJ/mol
3 CdF2 + 2 ScBr3 = 3 CdBr2 + 2 ScF3   -683 ± 12 kJ/mol
Al2Se3 + 2 ScBr3 = 2 AlBr3 + Sc2Se3   -14 ± 40 kJ/mol
CaI2 + CdO = CaO + CdI2   -47 ± 8 kJ/mol
Cd3N2 + Ga2S3 = 3 CdS + 2 GaN   -537 ± 30 kJ/mol
3 CaBr2 + 2 LuCl3 = 3 CaCl2 + 2 LuBr3   -17 ± 12 kJ/mol

3 BeI2 + 2 AlCl3 → 3 BeCl2 + 2 AlI3   -0.59 ± 0.12 eV
6 NaBr + Ga2Se3 → 3 Na2Se + 2 GaBr3   6.64 ± 0.5 eV
3 KBr + YCl3 → 3 KCl + YBr3   0.35 ± 0.07 eV
3 MgF2 + Y2Se3 → 3 MgSe + 2 YF3   0.95 ± 0.4 eV
3 SrF2 + 2 LuCl3 → 3 SrCl2 + 2 LuF3   -2.87 ± 0.12 eV
3 SrSe + 2 ScN → Sr3N2 + Sc2Se3   10.02 ± 0.3 eV

BeI2 + SrSe -> BeSe + SrI2
Formation energies (kJ/mol): BeI2 -210; SrSe -459; BeSe -203; SrI2 -568.
ΔE = 1×(-203) + 1×(-568) − 1×(-210) − 1×(-459) = -102 ± 14 kJ/mol

2 AgCl + SrTe -> Ag2Te + SrCl2
Formation energies (kJ/mol): AgCl -127.5; SrTe -390.1; Ag2Te -32.9; SrCl2 -837.4.
ΔE = 1×(-32.9) + 1×(-837.4) − 2×(-127.5) − 1×(-390.1) ≈ -225 ± 17 kJ/mol

4 KBr + HfI4 -> 4 KI + HfBr4
Formation energies (kJ/mol): KBr -386.9; HfI4 -496.3; KI -328.7; HfBr4 -708.7.
ΔE = 4×(-328.7) + 1×(-708.7) − 4×(-386.9) − 1×(-496.3) ≈ 20 ± 9 kJ/mol

Lowest-energy products of mixtures of solids, 0 K

BeI2 + PmI3: no products of lower energy found

MnBr2 + PdBr2: no products of lower energy found

2 PdO + 2 Cu -> PdCu + CuPdO2
Formation energies (kJ/mol): PdO -113; Cu 0; PdCu -29; CuPdO2 -283.
ΔE = 1×(-29) + 1×(-283) − 2×(-113) − 2×(0) = -86 ± 11 kJ/mol

Ho2O3 + Os: no products of lower energy found

5 PBr3 + 3 Ta -> 5 P + 3 TaBr5
Formation energies (kJ/mol): PBr3 -158; Ta 0; P 0; TaBr5 -580.
ΔE = 5×(0) + 3×(-580) − 5×(-158) − 3×(0) = -950 ± 40 kJ/mol

ZrS2 + Ga2S3: no products of lower energy found

RuF4 + PF5: no products of lower energy found

UCl6 + AgCl: no products of lower energy found

Reaction energies between solids at 0 K

3 BeI2 + La2Te3 ⟶ 3 BeTe + 2 LaI3   -38 ± 10 kcal/mol
2 CdSe + HfCl4 ⟶ 2 CdCl2 + HfSe2   14 ± 6 kcal/mol
2 SrSe + ZrI4 ⟶ 2 SrI2 + ZrSe2   -38 ± 6 kcal/mol
Cs2Te + BaS ⟶ Cs2S + BaTe   15 ± 3 kcal/mol

BeI2 + ZnS -> BeS + ZnI2
Formation energies (kcal/mol): BeI2 -50.2; ZnS -48.3; BeS -61.6; ZnI2 -51.9.
ΔE = 1×(-61.6) + 1×(-51.9) − 1×(-50.2) − 1×(-48.3) ≈ -15 ± 3 kcal/mol

2 La2S3 + 3 HfSe2 -> 2 La2Se3 + 3 HfS2
Formation energies (kcal/mol): La2S3 -287.15; HfSe2 -106.24; La2Se3 -265.54; HfS2 -123.11.
ΔE = 2×(-265.54) + 3×(-123.11) − 2×(-287.15) − 3×(-106.24) ≈ -7 ± 13 kcal/mol

3 CaO + 2 AlCl3 -> 3 CaCl2 + Al2O3
Formation energies (kcal/mol): CaO -151.8; AlCl3 -169.9; CaCl2 -191.4; Al2O3 -402.7.
ΔE = 3×(-191.4) + 1×(-402.7) − 3×(-151.8) − 2×(-169.9) ≈ -182 ± 5 kcal/mol

3 BaTe + 2 LuBr3 -> 3 BaBr2 + Lu2Te3
Formation energies (kcal/mol): BaTe -97; LuBr3 -184; BaBr2 -179; Lu2Te3 -182.
ΔE = 3×(-179) + 1×(-182) − 3×(-97) − 2×(-184) = -60 ± 10 kcal/mol

2 Ag2O + HfS2 -> 2 Ag2S + HfO2
Formation energies (kcal/mol): Ag2O -8; HfS2 -123; Ag2S -7; HfO2 -268.
ΔE = 2×(-7) + 1×(-268) − 2×(-8) − 1×(-123) = -143 ± 5 kcal/mol

3 CdSe + Sc2Te3 -> 3 CdTe + Sc2Se3
Formation energies (kcal/mol): CdSe -34.74; Sc2Te3 -165.03; CdTe -24.51; Sc2Se3 -227.13.
ΔE = 3×(-24.51) + 1×(-227.13) − 3×(-34.74) − 1×(-165.03) ≈ -31 ± 8 kcal/mol

Be2IrG, G = Ni, Pd and Pt, space group Fm-3m (No. 225) (±5 kJ/mol per atom)

compound  a (Å)  volume per formula unit (Å³)  energy of formation (kJ/mol)
Be2IrNi   5.387  39.1                          -218
Be2IrPd   5.559  42.9                          -232
Be2IrPt   5.575  43.3                          -267